Relaxed crystal structures (calculated, ±0.05 eV per atom)

### FeB
Space group I4_1/amd (No. 141), 16 atoms in the conventional cell, origin choice 2
Cell: a = 2.931 Å, c = 15.068 Å
Fe ×8 at 0.0000 0.2500 0.6784; neighbours 7 B at 2.15–2.18 Å, 10 Fe at 2.61–2.93 Å
B ×8 at 0.5000 0.7500 0.7159; neighbours 2 B at 1.79 Å, 7 Fe at 2.15–2.18 Å
Volume 16.2 Å³ per formula unit, formation energy −0.55 eV per formula unit
Same arrangement of atoms: WB, MoB, CrB, ZrGa

### Na2Ba6V2Sb2O17
Space group P6_3/mmc (No. 194), 58 atoms in the conventional cell
Cell: a = 5.867 Å, c = 29.884 Å
Ba ×4 at 0.6667 0.3333 0.6762; neighbours 12 O at 2.89–3.50 Å
Ba ×2 at 0.0000 0.0000 0.5000; neighbours 12 O at 2.80–3.39 Å
Ba ×4 at 0.6667 0.3333 0.0914; neighbours 10 O at 2.58–2.99 Å, 1 Sb at 3.32 Å
Ba ×2 at 0.0000 0.0000 0.7500; neighbours 12 O at 2.94–2.97 Å
Na ×4 at 0.0000 0.0000 0.6241; neighbours 6 O at 2.22–2.36 Å
V ×4 at 0.6667 0.3333 0.5517; neighbours 4 O at 1.70–1.72 Å
Sb ×4 at 0.6667 0.3333 0.2024; neighbours 6 O at 1.91–2.08 Å, 1 Ba at 3.32 Å
O ×4 at 0.6667 0.3333 0.0050; neighbours 1 V at 1.70 Å, 4 Ba at 2.58–3.39 Å
O ×12 at 0.3450 0.1725 0.1696; neighbours 1 Sb at 1.91 Å, 1 Na at 2.22 Å, 4 Ba at 2.85–2.97 Å
O ×6 at 0.0359 0.5180 0.7500; neighbours 2 Sb at 2.08 Å, 4 Ba at 2.89–2.94 Å
O ×12 at 0.3507 0.1754 0.5722; neighbours 1 V at 1.72 Å, 1 Na at 2.36 Å, 4 Ba at 2.80–3.50 Å
Volume 445.5 Å³ per formula unit, formation energy −78.98 eV per formula unit

### MoFe11C4
Space group Pmmm (No. 47), 16 atoms in the conventional cell
Cell: a = 2.907 Å, b = 5.752 Å, c = 10.012 Å
Fe ×2 at 0.0000 0.0000 0.8179; neighbours 1 C at 1.82 Å, 13 Fe at 2.40–3.18 Å
Fe ×4 at 0.5000 0.2463 0.3105; neighbours 1 C at 1.90 Å, 11 Fe at 2.40–3.11 Å, 2 Mo at 2.80 Å
Fe ×2 at 0.0000 0.5000 0.1836; neighbours 1 C at 1.84 Å, 12 Fe at 2.42–2.91 Å, 1 Mo at 3.17 Å
Fe ×2 at 0.5000 0.7491 0.0000; neighbours 4 C at 2.04 Å, 14 Fe at 2.74–3.11 Å
Fe ×1 at 0.0000 0.0000 0.5000; neighbours 4 C at 1.98 Å, 12 Fe at 2.78–3.18 Å, 2 Mo at 2.88 Å
Mo ×1 at 0.0000 0.5000 0.5000; neighbours 4 C at 2.11 Å, 12 Fe at 2.80–3.17 Å, 2 Mo at 2.91 Å
C ×1 at 0.0000 0.5000 0.0000; neighbours 6 Fe at 1.84–2.04 Å
C ×2 at 0.5000 0.7654 0.5000; neighbours 4 Fe at 1.90–1.98 Å, 2 Mo at 2.11 Å
C ×1 at 0.0000 0.0000 0.0000; neighbours 6 Fe at 1.82–2.05 Å
Volume 167.4 Å³ per formula unit, formation energy 3.49 eV per formula unit

### CaTiO3
Space group I4/mcm (No. 140), 20 atoms in the conventional cell
Cell: a = 5.343 Å, c = 7.757 Å
Ca ×4 at 0.5000 0.0000 0.2500; neighbours 12 O at 2.42–3.03 Å
Ti ×4 at 0.0000 0.0000 0.5000; neighbours 6 O at 1.94 Å
O ×8 at 0.3076 0.8076 0.0000; neighbours 2 Ti at 1.94 Å, 4 Ca at 2.42–3.03 Å
O ×4 at 0.5000 0.5000 0.2500; neighbours 2 Ti at 1.94 Å, 4 Ca at 2.67 Å
Volume 55.4 Å³ per formula unit, formation energy −17.19 eV per formula unit
Same arrangement of atoms: SrRuO3, CeAlO3, SrZrO3, BaPbO3

### Cd3As2O8
Space group P2_1/c (No. 14), 52 atoms in the conventional cell
Cell: a = 9.229 Å, b = 11.969 Å, c = 6.591 Å, β = 98.39 °
Cd ×4 at 0.1443 0.3082 0.3687; neighbours 5 O at 2.17–2.33 Å
Cd ×4 at 0.7816 0.4207 0.1663; neighbours 5 O at 2.11–2.40 Å
Cd ×4 at 0.5526 0.3833 0.6538; neighbours 6 O at 2.19–2.47 Å
As ×4 at 0.8935 0.4119 0.6882; neighbours 4 O at 1.68–1.70 Å
As ×4 at 0.4180 0.3635 0.1079; neighbours 4 O at 1.68 Å
O ×4 at 0.9701 0.5383 0.7523; neighbours 1 As at 1.70 Å, 2 Cd at 2.21–2.33 Å
O ×4 at 0.7646 0.4234 0.4820; neighbours 1 As at 1.68 Å, 2 Cd at 2.11–2.45 Å
O ×4 at 0.7925 0.3655 0.8630; neighbours 1 As at 1.68 Å, 2 Cd at 2.12–2.44 Å
O ×4 at 0.0242 0.3189 0.6553; neighbours 1 As at 1.68 Å, 2 Cd at 2.25–2.33 Å
O ×4 at 0.3807 0.4376 0.8901; neighbours 1 As at 1.68 Å, 2 Cd at 2.26–2.47 Å
O ×4 at 0.4202 0.0668 0.8307; neighbours 1 As at 1.69 Å, 2 Cd at 2.21–2.37 Å
O ×4 at 0.5770 0.2040 0.5991; neighbours 1 As at 1.68 Å, 2 Cd at 2.19–2.40 Å
O ×4 at 0.2881 0.2342 0.6230; neighbours 1 As at 1.69 Å, 2 Cd at 2.17–2.30 Å
Volume 180.1 Å³ per formula unit, formation energy −20.07 eV per formula unit

### CePd3As2
Space group C2/m (No. 12), 36 atoms in the conventional cell
Cell: a = 16.533 Å, b = 4.078 Å, c = 9.949 Å, β = 107.78 °
Ce ×4 at 0.1569 0.0000 0.2037; neighbours 6 As at 3.11–3.20 Å, 11 Pd at 3.20–3.58 Å, 3 Ce at 4.08–4.48 Å
Ce ×2 at 0.5000 0.5000 0.5000; neighbours 6 As at 3.13 Å, 10 Pd at 3.15–3.70 Å, 4 Ce at 4.08–4.48 Å
As ×4 at 0.3019 0.5000 0.3697; neighbours 6 Pd at 2.49–2.59 Å, 3 Ce at 3.13–3.20 Å
As ×4 at 0.1363 0.5000 0.9557; neighbours 7 Pd at 2.40–2.64 Å, 2 Ce at 3.14 Å
As ×4 at 0.0385 0.5000 0.2866; neighbours 5 Pd at 2.48–2.73 Å, 4 Ce at 3.11–3.15 Å
Pd ×4 at 0.0426 0.0000 0.8350; neighbours 4 As at 2.54–2.62 Å, 5 Pd at 2.81–2.97 Å, 3 Ce at 3.19–3.58 Å
Pd ×4 at 0.3199 0.0000 0.5318; neighbours 4 As at 2.48–2.56 Å, 3 Pd at 2.76–3.00 Å, 5 Ce at 3.26–3.70 Å
Pd ×4 at 0.2802 0.5000 0.1078; neighbours 4 As at 2.40–2.64 Å, 5 Pd at 2.81–2.91 Å, 3 Ce at 3.23–3.56 Å
Pd ×4 at 0.3753 0.0000 0.2968; neighbours 4 As at 2.46–2.73 Å, 5 Pd at 2.76–2.97 Å, 3 Ce at 3.15–3.44 Å
Pd ×2 at 0.0000 0.5000 0.0000; neighbours 4 As at 2.42–2.73 Å, 4 Pd at 2.84 Å, 4 Ce at 3.43 Å
Volume 106.4 Å³ per formula unit, formation energy −5.73 eV per formula unit

### Li2Mn3P4O14
Space group P-1 (No. 2), 46 atoms in the conventional cell
Cell: a = 5.235 Å, b = 6.544 Å, c = 15.733 Å, α = 82.73 °, β = 83.81 °, γ = 71.83 °
Li ×2 at 0.9150 0.8159 0.0179; neighbours 4 O at 1.90–2.13 Å
Li ×2 at 0.3374 0.6988 0.1167; neighbours 3 O at 1.93–2.00 Å
Mn ×2 at 0.2414 0.9712 0.3284; neighbours 6 O at 2.14–2.26 Å
Mn ×2 at 0.9528 0.3734 0.1804; neighbours 6 O at 2.05–2.24 Å
Mn ×2 at 0.8360 0.7014 0.4194; neighbours 6 O at 2.12–2.46 Å
P ×2 at 0.1855 0.0999 0.7960; neighbours 4 O at 1.50–1.60 Å
P ×2 at 0.5308 0.2421 0.0723; neighbours 4 O at 1.51–1.60 Å
P ×2 at 0.3809 0.4289 0.3191; neighbours 4 O at 1.48–1.60 Å
P ×2 at 0.7087 0.2125 0.4630; neighbours 4 O at 1.52–1.60 Å
O ×2 at 0.3344 0.1500 0.7129; neighbours 1 P at 1.50 Å, 2 Mn at 2.17–2.33 Å
O ×2 at 0.5837 0.1526 0.5508; neighbours 1 P at 1.52 Å, 2 Mn at 2.13–2.15 Å
O ×2 at 0.6434 0.4367 0.2748; neighbours 1 P at 1.48 Å, 1 Mn at 2.05 Å
O ×2 at 0.5761 0.0443 0.1463; neighbours 2 P at 1.60 Å
O ×2 at 0.8803 0.0203 0.4169; neighbours 1 P at 1.52 Å, 2 Mn at 2.17–2.19 Å
O ×2 at 0.8560 0.3776 0.4651; neighbours 1 P at 1.52 Å, 2 Mn at 2.12–2.46 Å
O ×2 at 0.9557 0.7083 0.1510; neighbours 1 P at 1.54 Å, 2 Li at 2.00–2.13 Å, 1 Mn at 2.19 Å
O ×2 at 0.2842 0.8530 0.0040; neighbours 1 P at 1.53 Å, 3 Li at 1.93–2.09 Å
O ×2 at 0.2403 0.2934 0.2808; neighbours 1 P at 1.53 Å, 2 Mn at 2.14–2.20 Å
O ×2 at 0.7685 0.6967 0.9383; neighbours 1 P at 1.51 Å, 1 Li at 1.90 Å, 1 Mn at 2.24 Å
O ×2 at 0.4387 0.3150 0.4140; neighbours 2 P at 1.60 Å
O ×2 at 0.9891 0.9741 0.7902; neighbours 1 P at 1.52 Å, 2 Mn at 2.19–2.26 Å
O ×2 at 0.1857 0.6519 0.3322; neighbours 1 P at 1.52 Å, 2 Mn at 2.13–2.19 Å
O ×2 at 0.3914 0.5766 0.8974; neighbours 1 P at 1.51 Å, 1 Li at 1.94 Å, 1 Mn at 2.20 Å
Volume 253.3 Å³ per formula unit, formation energy −58.57 eV per formula unit

### Mn3OF5
Space group Pm (No. 6), 18 atoms in the conventional cell
Cell: a = 6.954 Å, b = 3.067 Å, c = 10.927 Å, β = 108.26 °
Mn ×1 at 0.0218 0.5000 0.0059; neighbours 5 F at 2.07–2.40 Å, 1 O at 2.08 Å
Mn ×1 at 0.8370 0.0000 0.6706; neighbours 6 F at 2.07–2.10 Å
Mn ×1 at 0.4786 0.0000 0.9942; neighbours 2 O at 1.91 Å, 4 F at 2.04–2.21 Å
Mn ×1 at 0.6673 0.5000 0.3309; neighbours 6 F at 2.07–2.09 Å
Mn ×1 at 0.3288 0.5000 0.6519; neighbours 2 O at 1.90 Å, 4 F at 2.04–2.11 Å
Mn ×1 at 0.1734 0.0000 0.3457; neighbours 1 O at 2.05 Å, 5 F at 2.08–2.15 Å
O ×1 at 0.3144 0.5000 0.9937; neighbours 3 Mn at 1.91–2.08 Å
O ×1 at 0.2731 0.0000 0.5435; neighbours 3 Mn at 1.90–2.05 Å
F ×1 at 0.9224 0.0000 0.8733; neighbours 3 Mn at 2.07–2.10 Å
F ×1 at 0.0407 0.5000 0.6781; neighbours 3 Mn at 2.07–2.11 Å
F ×1 at 0.6700 0.5000 0.9920; neighbours 3 Mn at 2.04–2.40 Å
F ×1 at 0.3663 0.5000 0.3271; neighbours 3 Mn at 2.08 Å
F ×1 at 0.7335 0.0000 0.4679; neighbours 3 Mn at 2.09 Å
F ×1 at 0.3980 0.0000 0.7820; neighbours 3 Mn at 2.04–2.21 Å
F ×1 at 0.6106 0.0000 0.1964; neighbours 3 Mn at 2.07–2.11 Å
F ×1 at 0.9680 0.5000 0.3363; neighbours 3 Mn at 2.07 Å
F ×1 at 0.6387 0.5000 0.6719; neighbours 3 Mn at 2.07–2.10 Å
F ×1 at 0.0573 0.0000 0.1387; neighbours 3 Mn at 2.07–2.15 Å
Volume 110.7 Å³ per formula unit, formation energy −24.51 eV per formula unit

Relaxed crystal structures (±1.2 kcal/mol per atom)

NiPt
Space group P4/mmm (No. 123), 2 atoms in the conventional cell
Cell: a = 2.689 Å, c = 3.576 Å
Ni ×1 at 0.5000 0.5000 0.5000; neighbours 8 Pt at 2.61 Å, 4 Ni at 2.69 Å
Pt ×1 at 0.0000 0.0000 0.0000; neighbours 8 Ni at 2.61 Å, 4 Pt at 2.69 Å
Volume 25.9 Å³ per formula unit, formation energy -7 kcal/mol
Same arrangement of atoms: SrCa, MgSn, MgAl, CuAu

BePt2Zn
Space group Cm (No. 8), 8 atoms in the conventional cell
Cell: a = 9.127 Å, b = 2.776 Å, c = 4.287 Å, β = 107.30 °
Be ×2 at 0.9931 0.0000 0.9326; neighbours 7 Pt at 2.39–2.71 Å, 2 Zn at 2.71 Å
Zn ×2 at 0.7405 0.0000 0.2949; neighbours 7 Pt at 2.52–2.62 Å, 2 Be at 2.71 Å, 2 Zn at 2.78 Å
Pt ×2 at 0.7708 0.5000 0.8217; neighbours 3 Be at 2.39–2.71 Å, 4 Zn at 2.54–2.59 Å, 6 Pt at 2.78–2.95 Å
Pt ×2 at 0.9955 0.5000 0.4508; neighbours 4 Be at 2.49–2.61 Å, 3 Zn at 2.52–2.62 Å, 6 Pt at 2.78–2.95 Å
Volume 51.9 Å³ per formula unit, formation energy -45 kcal/mol